# Relaxed crystal structures (computed, ±0.03 eV per atom)

Na3Mg3InS6O24
Space group P1 (No. 1), 74 atoms in the conventional cell
Cell: a = 7.825 Å, b = 9.090 Å, c = 16.045 Å, α = 75.06 °, β = 85.68 °, γ = 71.92 °
Na: neighbours 5 to 6 O at 2.22–2.95 Å
Mg: neighbours 5 to 6 O at 1.95–2.27 Å
In: neighbours 6 to 7 O at 2.09–2.95 Å
S: neighbours 3 to 4 O at 1.43–2.05 Å
O: neighbours 0 to 1 O at 1.45–1.50 Å, 0 to 1 S at 1.43–2.05 Å, 0 to 1 In at 2.09–2.95 Å, 0 to 2 Mg at 1.95–2.27 Å, 0 to 2 Na at 2.22–2.95 Å
Volume 524.1 Å³ per formula unit, formation energy -56.97 eV per formula unit

---

NaMgIn3S6O24
Space group P3 (No. 143), 105 atoms in the conventional cell
Cell: a = 8.447 Å, c = 22.868 Å
Na ×1 at 0.3333 0.6667 0.9945
Na ×1 at 0.0000 0.0000 0.8429
Na ×1 at 0.0000 0.0000 0.3338
Mg ×1 at 0.3333 0.6667 0.3457
Mg ×1 at 0.3333 0.6667 0.8541
Mg ×1 at 0.0000 0.0000 0.9836
In ×1 at 0.3333 0.6667 0.6491
In ×1 at 0.3333 0.6667 0.1459
In ×1 at 0.0000 0.0000 0.6932
In ×1 at 0.0000 0.0000 0.1837
In ×1 at 0.0000 0.0000 0.4852
In ×1 at 0.6667 0.3333 0.0161
In ×1 at 0.6667 0.3333 0.5164
In ×1 at 0.6667 0.3333 0.3168
In ×1 at 0.6667 0.3333 0.8111
S ×3 at 0.6262 0.6701 0.2495
S ×3 at 0.6282 0.9589 0.7541
S ×3 at 0.2978 0.0079 0.5873
S ×3 at 0.2886 0.2953 0.0799
S ×3 at 0.9666 0.3342 0.9160
S ×3 at 0.9630 0.6309 0.4134
O ×3 at 0.5572 0.7435 0.2934
O ×3 at 0.5454 0.8500 0.8057
O ×3 at 0.1462 0.7039 0.6999
O ×3 at 0.1145 0.4547 0.1916
O ×3 at 0.2139 0.0204 0.6416
O ×3 at 0.2090 0.2178 0.1372
O ×3 at 0.7761 0.9294 0.0337
O ×3 at 0.7724 0.8357 0.5390
O ×3 at 0.8959 0.3998 0.9635
O ×3 at 0.8906 0.5360 0.4693
O ×3 at 0.4302 0.2438 0.3700
O ×3 at 0.4506 0.1268 0.8605
O ×3 at 0.3996 0.5067 0.3937
O ×3 at 0.3055 0.8389 0.9113
O ×3 at 0.3707 0.8840 0.5944
O ×3 at 0.3652 0.4961 0.0827
O ×3 at 0.9755 0.8032 0.7564
O ×3 at 0.9656 0.1725 0.2454
O ×3 at 0.9368 0.1513 0.9278
O ×3 at 0.0316 0.8292 0.4220
O ×3 at 0.7438 0.1808 0.0698
O ×3 at 0.7452 0.5537 0.5741
O ×3 at 0.5872 0.4849 0.2638
O ×3 at 0.6014 0.1173 0.7513
Volume 471.0 Å³ per formula unit, formation energy -64.22 eV per formula unit
Same arrangement of atoms: NaZnY3S6O24

---

Na3Mg3InS6O24
Space group P1 (No. 1), 74 atoms in the conventional cell
Cell: a = 8.642 Å, b = 8.791 Å, c = 14.992 Å, α = 73.32 °, β = 89.88 °, γ = 60.87 °
Na: neighbours 6 to 9 O at 2.31–3.02 Å
Mg: neighbours 6 O at 1.97–2.16 Å
In: neighbours 6 O at 2.07–2.16 Å
S: neighbours 4 O at 1.44–1.49 Å
O: neighbours 1 S at 1.44–1.49 Å, 0 to 1 In at 2.07–2.16 Å, 0 to 1 Mg at 1.97–2.16 Å, 0 to 3 Na at 2.31–3.02 Å
Volume 470.0 Å³ per formula unit, formation energy -77.16 eV per formula unit

---

Na6Mg4In4SiS11O48
Space group P1 (No. 1), 222 atoms in the conventional cell
Cell: a = 8.680 Å, b = 15.017 Å, c = 22.144 Å, α = 90.05 °, β = 90.13 °, γ = 90.00 °
Na: neighbours 6 to 8 O at 2.29–3.00 Å
Mg: neighbours 6 O at 1.91–2.22 Å
In: neighbours 6 O at 1.97–2.24 Å
Si: neighbours 4 O at 1.59–1.63 Å
S: neighbours 4 O at 1.44–1.50 Å
O: neighbours 0 to 1 S at 1.44–1.50 Å, 0 to 1 In at 1.97–2.24 Å, 0 to 1 Mg at 1.91–2.22 Å, 0 to 1 Si at 1.59–1.63 Å, 0 to 3 Na at 2.29–3.00 Å
Volume 962.1 Å³ per formula unit, formation energy -151.00 eV per formula unit

---

Na14Mg4In4Si5S7O48
Space group P1 (No. 1), 246 atoms in the conventional cell
Cell: a = 8.938 Å, b = 15.556 Å, c = 21.747 Å, α = 90.53 °, β = 90.20 °, γ = 90.09 °
Na: neighbours 5 to 9 O at 2.22–3.04 Å
Mg: neighbours 5 to 6 O at 1.91–2.44 Å
In: neighbours 6 O at 1.96–2.83 Å
Si: neighbours 4 O at 1.59–1.67 Å
S: neighbours 4 O at 1.45–1.49 Å
O: neighbours 0 to 1 Si at 1.59–1.67 Å, 0 to 1 Mg at 1.91–2.44 Å, 0 to 4 Na at 2.22–3.04 Å, 0 to 1 S at 1.45–1.49 Å, 0 to 1 In at 1.96–2.83 Å
Volume 1007.9 Å³ per formula unit, formation energy -186.72 eV per formula unit

---

Na4Mg2In2SiS5O24
Space group P1 (No. 1), 114 atoms in the conventional cell
Cell: a = 8.721 Å, b = 8.774 Å, c = 22.001 Å, α = 89.57 °, β = 89.52 °, γ = 60.30 °
Na: neighbours 6 to 8 O at 2.21–2.99 Å
Mg: neighbours 6 O at 1.90–2.28 Å
In: neighbours 6 O at 1.98–2.31 Å
Si: neighbours 4 O at 1.60–1.67 Å
S: neighbours 4 O at 1.44–1.50 Å
O: neighbours 0 to 1 S at 1.44–1.50 Å, 0 to 1 Mg at 1.90–2.28 Å, 0 to 3 Na at 2.21–2.99 Å, 0 to 1 In at 1.98–2.31 Å, 0 to 1 Si at 1.60–1.67 Å
Volume 487.4 Å³ per formula unit, formation energy -79.88 eV per formula unit